## Relaxed crystal structures (computed, ±1.2 kcal/mol per atom)

### ZnNi2O4
Space group I4_1/a (No. 88), 28 atoms in the conventional cell, origin choice 2
Cell: a = 5.853 Å, c = 7.966 Å
Zn ×4 at 0.0000 0.2500 0.6250; neighbours 4 O at 1.96 Å
Ni ×8 at 0.5000 0.5000 0.5000; neighbours 6 O at 1.88–2.08 Å
O ×16 at 0.5225 0.5241 0.7355; neighbours 3 Ni at 1.88–2.08 Å, 1 Zn at 1.96 Å
Volume 68.2 Å³ per formula unit, formation energy -209 kcal/mol
Same arrangement of atoms: MnV2O4, CaTi2O4, FeV2O4

### MgNd4Ru
Space group F-43m (No. 216), 96 atoms in the conventional cell
Cell: a = 13.910 Å
Nd ×24 at 0.2500 0.2500 0.5620; neighbours 2 Ru at 2.79 Å, 2 Mg at 3.60 Å, 10 Nd at 3.68–3.75 Å
Nd ×24 at 0.0000 0.1889 0.0000; neighbours 2 Mg at 3.38 Å, 2 Ru at 3.54 Å, 10 Nd at 3.54–3.72 Å
Nd ×16 at 0.0946 0.4054 0.0946; neighbours 3 Ru at 2.90 Å, 9 Nd at 3.54–3.75 Å, 3 Mg at 3.59 Å
Mg ×16 at 0.3286 0.1714 0.3286; neighbours 3 Mg at 3.09 Å, 9 Nd at 3.38–3.60 Å
Ru ×16 at 0.1125 0.3875 0.8875; neighbours 9 Nd at 2.79–3.54 Å
Volume 168.2 Å³ per formula unit, formation energy -26 kcal/mol
Same arrangement of atoms: Y4IrCd, MgHo4Co, La4NiCd, Pr4NiCd

### CsMg14Zr
Space group Amm2 (No. 38), 32 atoms in the conventional cell
Cell: a = 10.655 Å, b = 6.508 Å, c = 11.397 Å
Cs ×2 at 0.5000 0.0000 0.7014; neighbours 14 Mg at 3.15–4.38 Å, 3 Zr at 3.29–5.18 Å
Mg ×2 at 0.0000 0.5000 0.6609; neighbours 12 Mg at 3.17–3.31 Å
Mg ×2 at 0.0000 0.0000 0.6610; neighbours 12 Mg at 3.10–3.35 Å
Mg ×4 at 0.5000 0.7685 0.4317; neighbours 6 Mg at 3.01–3.49 Å, 2 Zr at 3.10–3.48 Å, 2 Cs at 3.15–3.42 Å
Mg ×4 at 0.0000 0.7610 0.4139; neighbours 12 Mg at 3.03–3.40 Å
Mg ×8 at 0.2426 0.7421 0.5774; neighbours 10 Mg at 3.15–3.42 Å, 1 Zr at 3.29 Å, 1 Cs at 3.51 Å
Mg ×4 at 0.2579 0.0000 0.3229; neighbours 1 Zr at 3.20 Å, 11 Mg at 3.22–3.35 Å, 2 Cs at 4.38 Å
Mg ×4 at 0.2212 0.5000 0.3381; neighbours 9 Mg at 3.03–3.42 Å, 1 Cs at 3.35 Å
Zr ×2 at 0.5000 0.5000 0.6562; neighbours 10 Mg at 3.10–3.48 Å, 3 Cs at 3.29–5.18 Å
Volume 395.1 Å³ per formula unit, formation energy 79 kcal/mol

### CaTeO3
Space group Pca2_1 (No. 29), 40 atoms in the conventional cell
Cell: a = 8.052 Å, b = 6.473 Å, c = 13.076 Å
Ca ×4 at 0.4195 0.3922 0.9299; neighbours 7 O at 2.30–3.14 Å
Ca ×4 at 0.3161 0.8911 0.8608; neighbours 7 O at 2.29–3.13 Å
Te ×4 at 0.1762 0.4172 0.7287; neighbours 3 O at 1.85–1.89 Å
Te ×4 at 0.9435 0.9178 0.5634; neighbours 3 O at 1.86–1.88 Å
O ×4 at 0.3175 0.2121 0.7795; neighbours 1 Te at 1.87 Å, 2 Ca at 2.33–2.43 Å
O ×4 at 0.1803 0.5646 0.8534; neighbours 1 Te at 1.89 Å, 3 Ca at 2.34–2.44 Å
O ×4 at 0.9689 0.3005 0.7471; neighbours 1 Te at 1.85 Å, 2 Ca at 2.29–3.14 Å
O ×4 at 0.0763 0.7085 0.5106; neighbours 1 Te at 1.86 Å, 2 Ca at 2.30–2.45 Å
O ×4 at 0.9446 0.0671 0.4403; neighbours 1 Te at 1.88 Å, 3 Ca at 2.36–2.47 Å
O ×4 at 0.7319 0.8074 0.5460; neighbours 1 Te at 1.86 Å, 2 Ca at 2.34–3.13 Å
Volume 85.2 Å³ per formula unit, formation energy -250 kcal/mol

### K2Mo2Se2O11
Space group Pnma (No. 62), 68 atoms in the conventional cell
Cell: a = 10.170 Å, b = 14.706 Å, c = 6.671 Å
K ×4 at 0.0286 0.2500 0.9682; neighbours 9 O at 2.64–3.03 Å
K ×4 at 0.0000 0.0000 0.0000; neighbours 12 O at 2.72–3.38 Å
Mo ×8 at 0.6639 0.1266 0.9797; neighbours 6 O at 1.71–2.26 Å
Se ×8 at 0.6620 0.8863 0.0080; neighbours 3 O at 1.68–1.71 Å
O ×8 at 0.8240 0.1449 0.0451; neighbours 1 Mo at 1.71 Å, 2 K at 2.64–2.80 Å
O ×8 at 0.5879 0.1143 0.2082; neighbours 1 Mo at 1.72 Å, 2 K at 2.72–3.00 Å
O ×4 at 0.6174 0.2500 0.9294; neighbours 2 Mo at 1.90 Å, 1 K at 2.80 Å
O ×8 at 0.6873 0.9938 0.9177; neighbours 1 Se at 1.71 Å, 1 Mo at 2.01 Å, 2 K at 3.23–3.38 Å
O ×8 at 0.7932 0.8723 0.1595; neighbours 1 Se at 1.69 Å, 1 Mo at 2.18 Å, 2 K at 2.69–3.01 Å
O ×8 at 0.5335 0.8975 0.1652; neighbours 1 Se at 1.68 Å, 1 Mo at 2.26 Å, 2 K at 2.72–3.03 Å
Volume 249.4 Å³ per formula unit, formation energy -682 kcal/mol

### RbH2CN5
Space group Pnma (No. 62), 36 atoms in the conventional cell
Cell: a = 7.309 Å, b = 6.781 Å, c = 8.933 Å
Rb ×4 at 0.0183 0.7500 0.2010; neighbours 9 N at 3.07–3.19 Å
H ×8 at 0.2938 0.6252 0.9316; neighbours 1 N at 1.02 Å
C ×4 at 0.2157 0.7500 0.7407; neighbours 3 N at 1.34–1.38 Å
N ×8 at 0.2040 0.5862 0.6577; neighbours 1 C at 1.34 Å, 1 N at 1.35 Å, 2 Rb at 3.07 Å
N ×4 at 0.2320 0.7500 0.8944; neighbours 2 H at 1.02 Å, 1 C at 1.38 Å, 1 Rb at 3.15 Å
N ×8 at 0.1844 0.6541 0.5163; neighbours 2 N at 1.30–1.35 Å, 2 Rb at 3.14–3.19 Å
Volume 110.7 Å³ per formula unit, formation energy -16 kcal/mol

### BaCuSmBO5
Space group P4bm (No. 100), 18 atoms in the conventional cell
Cell: a = 5.474 Å, c = 7.371 Å
Ba ×2 at 0.5000 0.5000 0.0090; neighbours 12 O at 2.76–3.19 Å
Sm ×2 at 0.5000 0.5000 0.5165; neighbours 8 O at 2.43 Å
Cu ×2 at 0.0000 0.5000 0.7345; neighbours 5 O at 1.92–2.42 Å
B ×2 at 0.0000 0.5000 0.2502; neighbours 3 O at 1.38 Å
O ×4 at 0.6570 0.1570 0.3392; neighbours 1 B at 1.38 Å, 2 Sm at 2.44 Å, 2 Ba at 3.19 Å
O ×2 at 0.0000 0.5000 0.0624; neighbours 1 B at 1.38 Å, 1 Cu at 2.42 Å, 4 Ba at 2.76 Å
O ×4 at 0.7522 0.2522 0.7160; neighbours 2 Cu at 1.92–1.96 Å, 2 Sm at 2.43 Å, 2 Ba at 2.90 Å
Volume 110.4 Å³ per formula unit, formation energy -585 kcal/mol
Same arrangement of atoms: BaCuGdBO5, BaCuNdBO5, BaCuTbBO5, BaCuLaBO5

### Y3AlO6
Space group Cmc2_1 (No. 36), 40 atoms in the conventional cell
Cell: a = 8.786 Å, b = 11.009 Å, c = 5.333 Å
Y ×8 at 0.6926 0.1059 0.9686; neighbours 7 O at 2.18–2.55 Å
Y ×4 at 0.0000 0.8967 0.9245; neighbours 7 O at 2.25–2.43 Å
Al ×4 at 0.0000 0.6945 0.5060; neighbours 4 O at 1.76–1.78 Å
O ×8 at 0.8395 0.0159 0.6979; neighbours 4 Y at 2.18–2.27 Å
O ×8 at 0.8469 0.7621 0.6710; neighbours 1 Al at 1.77 Å, 3 Y at 2.26–2.41 Å
O ×4 at 0.0000 0.5451 0.6328; neighbours 1 Al at 1.78 Å, 4 Y at 2.53–2.55 Å
O ×4 at 0.0000 0.7134 0.1779; neighbours 1 Al at 1.76 Å, 3 Y at 2.35–2.43 Å
Volume 129.0 Å³ per formula unit, formation energy -893 kcal/mol


## Relaxed crystal structures (±5 kJ/mol per atom)

### CePt4B
Space group P6/mmm (No. 191), 12 atoms in the conventional cell
Cell: a = 5.427 Å, c = 7.603 Å
Ce ×1 at 0.0000 0.0000 0.5000
Ce ×1 at 0.0000 0.0000 0.0000
B ×2 at 0.3333 0.6667 0.5000
Pt ×2 at 0.3333 0.6667 0.0000
Pt ×6 at 0.5000 0.0000 0.2984
Volume 97.0 Å³ per formula unit, formation energy -453 kJ/mol
Same arrangement of atoms: YCo4B, ErCo4B, YNi4B, ErFe4B

### Mg9Mn2N8
Space group Cm (No. 8), 38 atoms in the conventional cell
Cell: a = 16.305 Å, b = 4.122 Å, c = 7.575 Å, β = 111.01 °
Mg ×2 at 0.0224 0.5000 0.5301
Mg ×2 at 0.0410 0.0000 0.2104
Mg ×2 at 0.4564 0.5000 0.7913
Mg ×2 at 0.3346 0.0000 0.5537
Mg ×2 at 0.1701 0.5000 0.4326
Mg ×2 at 0.4062 0.0000 0.0781
Mg ×2 at 0.0910 0.5000 0.9353
Mg ×2 at 0.1722 0.0000 0.7812
Mg ×2 at 0.3279 0.5000 0.2225
Mn ×2 at 0.2061 0.0000 0.1961
Mn ×2 at 0.2886 0.5000 0.7972
N ×2 at 0.1056 0.0000 0.9841
N ×2 at 0.3896 0.5000 0.0111
N ×2 at 0.1820 0.0000 0.3975
N ×2 at 0.3166 0.5000 0.6001
N ×2 at 0.3241 0.0000 0.2506
N ×2 at 0.1657 0.5000 0.7279
N ×2 at 0.4677 0.0000 0.7244
N ×2 at 0.0321 0.5000 0.2760
Volume 237.6 Å³ per formula unit, formation energy -1132 kJ/mol

### Hf3Pt
Space group P6_3/m (No. 176), 8 atoms in the conventional cell
Cell: a = 6.054 Å, c = 5.030 Å
Hf ×6 at 0.3452 0.1165 0.7500
Pt ×2 at 0.6667 0.3333 0.2500
Volume 79.9 Å³ per formula unit, formation energy -168 kJ/mol
Same arrangement of atoms: Ti3Ni

### LiTi2V3O10
Space group P1 (No. 1), 16 atoms in the conventional cell
Cell: a = 4.960 Å, b = 5.055 Å, c = 7.673 Å, α = 73.92 °, β = 76.04 °, γ = 79.21 °
Li ×1 at 0.4846 0.3153 0.5354
Ti ×1 at 0.0392 0.8754 0.6870
Ti ×1 at 0.0156 0.0807 0.3211
V ×1 at 0.4938 0.9897 0.0067
V ×1 at 0.9730 0.3099 0.8885
V ×1 at 0.9818 0.6628 0.1321
O ×1 at 0.2253 0.9631 0.8646
O ×1 at 0.7897 0.9139 0.5289
O ×1 at 0.7901 0.6717 0.9349
O ×1 at 0.2538 0.7843 0.2224
O ×1 at 0.2014 0.5214 0.6898
O ×1 at 0.7972 0.4644 0.3196
O ×1 at 0.7405 0.2101 0.7874
O ×1 at 0.2035 0.3243 0.0669
O ×1 at 0.2377 0.0979 0.4765
O ×1 at 0.7802 0.0368 0.1324
Volume 177.9 Å³ per formula unit, formation energy -4202 kJ/mol

### LiFeF5
Space group P2/c (No. 13), 28 atoms in the conventional cell
Cell: a = 9.136 Å, b = 3.898 Å, c = 9.132 Å, β = 90.01 °
Li ×2 at 0.5000 0.0022 0.7500
Li ×2 at 0.0000 0.0018 0.7500
Fe ×4 at 0.7499 0.2593 0.4994
F ×4 at 0.5840 0.7441 0.0978
F ×4 at 0.8483 0.7439 0.1654
F ×4 at 0.6514 0.2559 0.3334
F ×4 at 0.0842 0.2561 0.0992
F ×4 at 0.2501 0.7573 0.0009
Volume 81.3 Å³ per formula unit, formation energy -1578 kJ/mol

### Na2TaSi2GePO12
Space group Cc (No. 9), 76 atoms in the conventional cell
Cell: a = 15.004 Å, b = 8.634 Å, c = 8.829 Å, β = 125.19 °
Na ×4 at 0.6831 0.5611 0.7504
Na ×4 at 0.7543 0.7705 0.4904
Ta ×4 at 0.8917 0.7504 0.9286
Si ×4 at 0.0057 0.9587 0.7572
Si ×4 at 0.8543 0.3814 0.7489
Ge ×4 at 0.6055 0.7458 0.0666
P ×4 at 0.6415 0.9046 0.7565
O ×4 at 0.1494 0.3668 0.9314
O ×4 at 0.0867 0.0621 0.9408
O ×4 at 0.9671 0.3125 0.9194
O ×4 at 0.3407 0.1400 0.0542
O ×4 at 0.4333 0.4279 0.0803
O ×4 at 0.5392 0.1690 0.0860
O ×4 at 0.7523 0.6953 0.2377
O ×4 at 0.5860 0.6454 0.2337
O ×4 at 0.6442 0.9231 0.2337
O ×4 at 0.7341 0.8248 0.7562
O ×4 at 0.9194 0.8536 0.7642
O ×4 at 0.8443 0.5693 0.7637
Volume 233.7 Å³ per formula unit, formation energy -4949 kJ/mol